Relaxed crystal structures (calculated, from a machine-learned potential, ±1.5 kcal/mol per atom)

### TaRuB
Space group Pbam (No. 55), 36 atoms in the conventional cell
Cell: a = 8.883 Å, b = 15.446 Å, c = 3.145 Å
Ta ×4; neighbours 5 B at 2.34–2.64 Å, 6 Ru at 2.73–2.83 Å, 6 Ta at 2.98–3.52 Å
Ta ×4; neighbours 6 B at 2.33–2.38 Å, 4 Ru at 2.71–2.73 Å, 7 Ta at 2.93–3.58 Å
Ta ×4; neighbours 4 B at 2.42–2.68 Å, 8 Ru at 2.76–2.87 Å, 5 Ta at 3.14–3.58 Å
B ×4; neighbours 2 B at 1.87–1.89 Å, 6 Ta at 2.33–2.37 Å, 1 Ru at 2.40 Å
B ×4; neighbours 6 Ru at 2.21–2.23 Å, 3 Ta at 2.64–2.68 Å
B ×4; neighbours 1 B at 1.87 Å, 6 Ta at 2.38–2.42 Å, 2 Ru at 2.38–2.48 Å
Ru ×4; neighbours 3 B at 2.21–2.40 Å, 5 Ru at 2.69–3.14 Å, 6 Ta at 2.73–2.83 Å
Ru ×4; neighbours 3 B at 2.23–2.38 Å, 5 Ru at 2.73–3.14 Å, 6 Ta at 2.73–2.83 Å
Ru ×4; neighbours 3 B at 2.21–2.48 Å, 5 Ru at 2.69–3.14 Å, 6 Ta at 2.71–2.87 Å
Volume 36.0 Å³ per formula unit, formation energy -46 kcal/mol

### ThRu2B2
Space group P-1 (No. 2), 40 atoms in the conventional cell
Cell: a = 5.897 Å, b = 6.634 Å, c = 14.633 Å, α = 102.22 °, β = 97.02 °, γ = 94.30 °
Th ×2; neighbours 8 Ru at 2.67–3.94 Å, 5 B at 2.86–3.24 Å, 7 Th at 3.20–5.09 Å
Th ×2; neighbours 3 B at 2.65–2.80 Å, 8 Ru at 3.10–3.74 Å, 7 Th at 3.20–5.03 Å
Th ×2; neighbours 8 Ru at 2.76–3.86 Å, 3 B at 2.79–2.97 Å, 7 Th at 3.07–5.09 Å
Th ×2; neighbours 7 Ru at 2.73–3.66 Å, 4 B at 2.84–3.38 Å, 7 Th at 3.07–5.03 Å
B ×2; neighbours 1 B at 1.90 Å, 4 Ru at 2.17–2.29 Å, 3 Th at 2.80–3.02 Å
B ×2; neighbours 1 B at 1.83 Å, 6 Ru at 2.21–2.40 Å, 1 Th at 2.84 Å
B ×2; neighbours 1 B at 1.85 Å, 5 Ru at 2.18–2.80 Å, 3 Th at 2.97–3.00 Å
B ×2; neighbours 1 B at 1.83 Å, 6 Ru at 2.15–2.34 Å, 1 Th at 2.79 Å
B ×2; neighbours 1 B at 1.85 Å, 5 Ru at 2.16–2.33 Å, 2 Th at 2.91–3.24 Å
B ×2; neighbours 5 Ru at 2.10–2.34 Å, 2 Th at 2.65–2.88 Å
B ×2; neighbours 2 B at 1.83–1.90 Å, 5 Ru at 2.14–2.24 Å, 1 Th at 2.71 Å
B ×2; neighbours 5 Ru at 2.16–2.35 Å, 2 Th at 2.79–3.38 Å
Ru ×2; neighbours 6 B at 2.14–2.40 Å, 7 Ru at 2.82–3.21 Å, 3 Th at 3.13–3.64 Å
Ru ×2; neighbours 5 B at 2.17–2.35 Å, 5 Ru at 2.82–3.03 Å, 4 Th at 3.01–3.40 Å
Ru ×2; neighbours 6 B at 2.10–2.80 Å, 5 Ru at 2.76–2.98 Å, 4 Th at 3.11–3.64 Å
Ru ×2; neighbours 5 B at 2.18–2.34 Å, 6 Ru at 2.77–3.64 Å, 4 Th at 3.10–3.38 Å
Ru ×2; neighbours 4 B at 2.15–2.33 Å, 4 Th at 2.67–3.74 Å, 4 Ru at 2.73–2.77 Å
Ru ×2; neighbours 6 B at 2.11–2.35 Å, 6 Ru at 2.73–3.64 Å, 4 Th at 2.96–3.94 Å
Ru ×2; neighbours 4 B at 2.23–2.37 Å, 4 Th at 2.73–3.87 Å, 6 Ru at 2.75–3.06 Å
Ru ×2; neighbours 5 B at 2.16–2.28 Å, 6 Ru at 2.82–3.21 Å, 4 Th at 3.10–3.71 Å
Volume 69.0 Å³ per formula unit, formation energy -21 kcal/mol